## Relaxed crystal structure (computed, ±0.03 eV/atom)

MnAl2Sb2P6O24
Space group P2_1/c (No. 14), 70 atoms in the conventional cell
Cell: a = 11.927 Å, b = 8.428 Å, c = 8.433 Å, β = 90.05 °
Mn ×2; neighbours 6 O at 2.19–2.24 Å
Al ×4; neighbours 6 O at 1.83–1.95 Å
Sb ×4; neighbours 6 O at 1.92–1.93 Å
P ×4; neighbours 4 O at 1.48–1.54 Å
P ×4; neighbours 4 O at 1.49–1.54 Å
P ×4; neighbours 4 O at 1.50–1.55 Å
O ×4; neighbours 1 P at 1.54 Å, 1 Sb at 1.93 Å
O ×4; neighbours 1 P at 1.53 Å, 1 Sb at 1.93 Å
O ×4; neighbours 1 P at 1.53 Å, 1 Sb at 1.93 Å
O ×4; neighbours 1 P at 1.48 Å, 1 Al at 1.84 Å
O ×4; neighbours 1 P at 1.54 Å, 1 Sb at 1.92 Å
O ×4; neighbours 1 P at 1.54 Å, 1 Sb at 1.93 Å
O ×4; neighbours 1 P at 1.52 Å, 1 Al at 1.95 Å, 1 Mn at 2.19 Å
O ×4; neighbours 1 P at 1.50 Å, 1 Al at 1.83 Å
O ×4; neighbours 1 P at 1.49 Å, 1 Al at 1.84 Å
O ×4; neighbours 1 P at 1.53 Å, 1 Al at 1.93 Å, 1 Mn at 2.22 Å
O ×4; neighbours 1 P at 1.53 Å, 1 Al at 1.91 Å, 1 Mn at 2.24 Å
O ×4; neighbours 1 P at 1.55 Å, 1 Sb at 1.93 Å
Volume 423.8 Å³ per formula unit, formation energy -2.493 eV/atom